Crystal structure (calculated, ±3 kJ/mol per atom)

### Cs2MgMo2O12
Space group P2_1/c (No. 14), 34 atoms in the conventional cell
Cell: a = 4.938 Å, b = 12.974 Å, c = 10.172 Å, β = 103.03 °
Cs ×4 at 0.3113 0.8464 0.9387
Mg ×2 at 0.5000 0.0000 0.5000
Mo ×4 at 0.8829 0.9010 0.2922
O ×4 at 0.8757 0.9200 0.1202
O ×4 at 0.2296 0.9012 0.3926
O ×4 at 0.9831 0.8138 0.6152
O ×4 at 0.7374 0.7818 0.3153
O ×4 at 0.3059 0.9969 0.6521
O ×4 at 0.7589 0.8527 0.6072
Volume 317.4 Å³ per formula unit, formation energy -2821 kJ/mol


Crystal structures (±0.05 eV/atom)

### MgSi
Space group P-1 (No. 2), 12 atoms in the conventional cell
Cell: a = 5.272 Å, b = 5.757 Å, c = 8.444 Å, α = 101.17 °, β = 101.24 °, γ = 111.01 °
Mg ×2 at 0.2219 0.6691 0.6779; neighbours 5 Si at 2.67–2.86 Å, 5 Mg at 3.00–3.47 Å
Mg ×2 at 0.2785 0.2252 0.0335; neighbours 6 Si at 2.69–2.95 Å, 5 Mg at 3.00–3.42 Å
Mg ×2 at 0.1850 0.9481 0.3492; neighbours 6 Si at 2.73–3.14 Å, 5 Mg at 3.20–3.47 Å
Si ×2 at 0.6654 0.5282 0.6266; neighbours 2 Si at 2.35 Å, 6 Mg at 2.67–3.14 Å
Si ×2 at 0.2044 0.7035 0.0130; neighbours 2 Si at 2.49–2.51 Å, 6 Mg at 2.69–2.95 Å
Si ×2 at 0.4020 0.1943 0.7272; neighbours 2 Si at 2.35–2.51 Å, 5 Mg at 2.73–3.03 Å
Volume 37.5 Å³ per formula unit, formation energy 0.010 eV/atom

### NaBa3Si2O8
Space group P2_1/m (No. 11), 28 atoms in the conventional cell
Cell: a = 5.687 Å, b = 14.709 Å, c = 5.733 Å, β = 118.75 °
Ba ×2 at 0.9568 0.2500 0.9647; neighbours 10 O at 2.71–3.13 Å
Ba ×4 at 0.6800 0.9227 0.3385; neighbours 10 O at 2.59–3.37 Å
Na ×2 at 0.0000 0.5000 0.0000; neighbours 6 O at 2.30–2.44 Å
Si ×4 at 0.6535 0.3602 0.3268; neighbours 4 O at 1.61–1.66 Å
O ×4 at 0.7798 0.4080 0.1579; neighbours 1 Si at 1.62 Å, 1 Na at 2.30 Å, 4 Ba at 2.80–3.05 Å
O ×4 at 0.3363 0.3803 0.1938; neighbours 1 Si at 1.61 Å, 1 Na at 2.44 Å, 4 Ba at 2.71–3.37 Å
O ×4 at 0.8036 0.4011 0.6272; neighbours 1 Si at 1.63 Å, 1 Na at 2.37 Å, 4 Ba at 2.80–2.97 Å
O ×2 at 0.7241 0.2500 0.3466; neighbours 2 Si at 1.66 Å, 2 Ba at 3.06–3.13 Å
O ×2 at 0.6185 0.7500 0.2344; neighbours 4 Ba at 2.59–3.13 Å
Volume 210.3 Å³ per formula unit, formation energy -3.045 eV/atom

### Na18Zn20Nb4Si3S33O144
Space group P1 (No. 1), 222 atoms in the conventional cell
Cell: a = 8.604 Å, b = 14.955 Å, c = 21.969 Å, α = 90.22 °, β = 90.45 °, γ = 90.26 °
Na: neighbours 6 to 8 O at 2.23–3.03 Å
Nb: neighbours 6 O at 1.78–2.10 Å
Zn: neighbours 5 to 6 O at 1.85–2.30 Å
Si: neighbours 4 O at 1.56–1.77 Å
S: neighbours 4 O at 1.43–1.56 Å
O: neighbours 0 to 1 S at 1.43–1.56 Å, 0 to 1 Zn at 1.85–2.30 Å, 0 to 3 Na at 2.23–3.03 Å, 0 to 1 Nb at 1.78–2.10 Å, 0 to 1 Si at 1.56–1.77 Å
Volume 2826.6 Å³ per formula unit, formation energy -1.894 eV/atom

### Na3NO2
Space group Pmn2_1 (No. 31), 24 atoms in the conventional cell
Cell: a = 9.028 Å, b = 6.345 Å, c = 6.456 Å
Na ×2 at 0.0000 0.7541 0.5935; neighbours 3 O at 2.31–2.39 Å
Na ×4 at 0.2710 0.9944 0.7564; neighbours 3 O at 2.30–2.39 Å
Na ×4 at 0.2817 0.4686 0.7194; neighbours 3 O at 2.27–2.73 Å
Na ×2 at 0.5000 0.7666 0.4658; neighbours 4 O at 2.30–2.45 Å
N ×4 at 0.3861 0.2122 0.4714; neighbours 2 O at 1.50 Å
O ×2 at 0.0000 0.8886 0.1102; neighbours 2 N at 1.51 Å, 3 Na at 2.38 Å
O ×4 at 0.2528 0.2571 0.9995; neighbours 6 Na at 2.27–2.31 Å
O ×2 at 0.5000 0.3821 0.4384; neighbours 2 N at 1.50 Å, 4 Na at 2.39–2.73 Å
Volume 92.4 Å³ per formula unit, formation energy -0.552 eV/atom

### Ca2Pd3Sb4
Space group I4/mmm (No. 139), 36 atoms in the conventional cell
Cell: a = 4.448 Å, c = 41.245 Å
Ca ×4 at 0.0000 0.0000 0.8133; neighbours 8 Sb at 3.36–3.62 Å, 8 Pd at 3.43 Å
Ca ×4 at 0.0000 0.0000 0.9445; neighbours 4 Pd at 3.19 Å, 8 Sb at 3.23–3.38 Å
Sb ×8 at 0.5000 0.0000 0.6174; neighbours 2 Pd at 2.67 Å, 4 Sb at 3.15 Å, 4 Ca at 3.38–3.62 Å
Sb ×4 at 0.0000 0.0000 0.7155; neighbours 5 Pd at 2.57–2.64 Å, 4 Ca at 3.36 Å
Sb ×4 at 0.0000 0.0000 0.5376; neighbours 4 Pd at 2.71 Å, 1 Sb at 3.10 Å, 4 Ca at 3.23 Å
Pd ×4 at 0.0000 0.0000 0.6531; neighbours 5 Sb at 2.57–2.67 Å, 4 Ca at 3.44 Å
Pd ×4 at 0.5000 0.0000 0.7500; neighbours 4 Sb at 2.64 Å, 4 Pd at 3.15 Å, 4 Ca at 3.43 Å
Pd ×4 at 0.0000 0.5000 0.0000; neighbours 4 Sb at 2.71 Å, 4 Pd at 3.15 Å, 4 Ca at 3.19 Å
Volume 204.0 Å³ per formula unit, formation energy -0.771 eV/atom

### Mg2TaWO6
Space group P2_1/m (No. 11), 20 atoms in the conventional cell
Cell: a = 5.274 Å, b = 7.601 Å, c = 5.355 Å, β = 91.25 °
Mg ×2 at 0.0093 0.7500 0.4636; neighbours 4 O at 2.00–2.17 Å
Mg ×2 at 0.4957 0.7500 0.9576; neighbours 4 O at 2.04–2.06 Å
Ta ×2 at 0.0000 0.0000 0.0000; neighbours 6 O at 1.95–2.06 Å
W ×2 at 0.5000 0.0000 0.5000; neighbours 6 O at 2.09 Å
O ×4 at 0.1598 0.4321 0.3178; neighbours 1 Ta at 1.95 Å, 1 Mg at 2.03 Å, 1 W at 2.09 Å
O ×4 at 0.6850 0.5652 0.1688; neighbours 1 Ta at 1.97 Å, 1 Mg at 2.05 Å, 1 W at 2.10 Å
O ×2 at 0.8718 0.2500 0.9222; neighbours 2 Mg at 2.06–2.17 Å, 2 Ta at 2.06 Å
O ×2 at 0.3672 0.7500 0.5955; neighbours 2 Mg at 2.00–2.04 Å, 2 W at 2.09 Å
Volume 107.3 Å³ per formula unit, formation energy -2.557 eV/atom